Relaxed crystal structures (calculated, from a machine-learned potential, ±5 kJ/mol per atom)

WN2
Space group P3_121 (No. 152), 9 atoms in the conventional cell
Cell: a = 5.734 Å, c = 6.274 Å
W ×3 at 0.0000 0.4770 0.6667
N ×6 at 0.1658 0.7480 0.4671
Volume 59.6 Å³ per formula unit, formation energy 36 kJ/mol

Cu
Space group I4/mmm (No. 139), 2 atoms in the conventional cell
Cell: a = 2.906 Å, c = 2.769 Å
Cu ×2 at 0.0000 0.0000 0.0000
Volume 11.7 Å³ per formula unit, formation energy 3 kJ/mol

FeTiO4
Space group Cm (No. 8), 24 atoms in the conventional cell
Cell: a = 9.992 Å, b = 3.764 Å, c = 7.559 Å, β = 112.18 °
Ti ×2 at 0.7551 0.0000 0.6219
Ti ×2 at 0.2462 0.5000 0.1276
Fe ×2 at 0.5089 0.5000 0.5038
Fe ×2 at 0.9919 0.0000 0.9975
O ×2 at 0.5416 0.0000 0.5199
O ×2 at 0.0327 0.5000 0.0177
O ×2 at 0.4644 0.5000 0.7408
O ×2 at 0.4594 0.5000 0.2213
O ×2 at 0.1963 0.0000 0.0996
O ×2 at 0.7154 0.5000 0.6066
O ×2 at 0.7926 0.0000 0.8977
O ×2 at 0.2958 0.5000 0.3955
Volume 65.8 Å³ per formula unit, formation energy -1276 kJ/mol

Sc6Ir7Al16
Space group Fm-3m (No. 225), 116 atoms in the conventional cell
Cell: a = 12.267 Å
Sc ×24 at 0.2924 0.0000 0.0000
Al ×32 at 0.3346 0.8346 0.8346
Al ×32 at 0.1199 0.1199 0.1199
Ir ×4 at 0.0000 0.0000 0.0000
Ir ×24 at 0.0000 0.2500 0.2500
Volume 461.5 Å³ per formula unit, formation energy -2463 kJ/mol

LiSm2Os
Space group Fm-3m (No. 225), 16 atoms in the conventional cell
Cell: a = 6.989 Å
Li ×4 at 0.5000 0.5000 0.5000
Sm ×8 at 0.7500 0.7500 0.2500
Os ×4 at 0.0000 0.0000 0.0000
Volume 85.3 Å³ per formula unit, formation energy -38 kJ/mol

SrNiCeEuO6
Space group F-43m (No. 216), 40 atoms in the conventional cell
Cell: a = 8.034 Å
Sr ×4 at 0.5000 0.5000 0.5000
Ce ×4 at 0.7500 0.7500 0.2500
Eu ×4 at 0.0000 0.0000 0.0000
Ni ×4 at 0.7500 0.2500 0.2500
O ×24 at 0.5182 0.2500 0.2500
Volume 129.7 Å³ per formula unit, formation energy -2570 kJ/mol

Ag2VO3F
Space group P2_1/c (No. 14), 56 atoms in the conventional cell
Cell: a = 5.574 Å, b = 10.461 Å, c = 13.597 Å, β = 114.02 °
V ×4 at 0.1256 0.2328 0.9157
V ×4 at 0.9335 0.4842 0.2131
Ag ×4 at 0.6767 0.0526 0.4349
Ag ×4 at 0.6320 0.0286 0.8998
Ag ×4 at 0.7791 0.2981 0.5843
Ag ×4 at 0.4197 0.2464 0.7260
O ×4 at 0.3332 0.6067 0.8330
O ×4 at 0.6613 0.8311 0.9667
O ×4 at 0.2129 0.1089 0.4061
O ×4 at 0.1104 0.4259 0.6941
O ×4 at 0.8430 0.6467 0.6886
O ×4 at 0.8128 0.2210 0.9073
F ×4 at 0.2835 0.9313 0.7437
F ×4 at 0.9480 0.6054 0.8957
Volume 90.5 Å³ per formula unit, formation energy -1065 kJ/mol

SrMn2Ge2
Space group I4/mmm (No. 139), 10 atoms in the conventional cell
Cell: a = 4.270 Å, c = 11.050 Å
Sr ×2 at 0.0000 0.0000 0.0000
Mn ×4 at 0.5000 0.0000 0.7500
Ge ×4 at 0.0000 0.0000 0.6195
Volume 100.8 Å³ per formula unit, formation energy -207 kJ/mol

* * *

Relaxed crystal structures (±1.2 kcal/mol per atom)

La2Nb2N2O5
Space group P1 (No. 1), 44 atoms in the conventional cell
Cell: a = 5.690 Å, b = 8.024 Å, c = 12.873 Å, α = 82.85 °, β = 87.80 °, γ = 89.72 °
La ×1 at 0.7183 0.8359 0.6338; neighbours 7 O at 2.45–3.21 Å, 3 N at 2.48–2.59 Å
La ×1 at 0.2352 0.7825 0.9021; neighbours 2 N at 2.47–2.70 Å, 8 O at 2.52–3.13 Å
La ×1 at 0.7106 0.7299 0.1228; neighbours 10 O at 2.37–3.36 Å, 2 N at 3.01–3.08 Å
La ×1 at 0.2302 0.6390 0.4001; neighbours 7 O at 2.32–2.86 Å, 1 N at 3.40 Å
La ×1 at 0.6970 0.3366 0.5935; neighbours 8 O at 2.45–3.35 Å, 2 N at 2.50–2.84 Å
La ×1 at 0.2485 0.2643 0.8842; neighbours 3 N at 2.48–2.72 Å, 8 O at 2.52–3.29 Å
La ×1 at 0.7125 0.2014 0.1098; neighbours 6 O at 2.51–3.19 Å, 5 N at 2.55–3.19 Å
La ×1 at 0.1791 0.1479 0.4001; neighbours 3 O at 2.41–2.55 Å, 5 N at 2.52–3.03 Å
Nb ×1 at 0.7026 0.9256 0.3414; neighbours 3 N at 1.88–2.16 Å, 3 O at 1.96–2.12 Å
Nb ×1 at 0.2283 0.9818 0.1191; neighbours 3 N at 1.87–2.10 Å, 3 O at 2.05–2.27 Å
Nb ×1 at 0.2446 0.5725 0.6732; neighbours 6 O at 1.85–2.23 Å
Nb ×1 at 0.7431 0.5237 0.8851; neighbours 6 O at 1.94–2.06 Å
Nb ×1 at 0.2180 0.4703 0.1094; neighbours 1 N at 1.91 Å, 5 O at 2.01–2.11 Å
Nb ×1 at 0.7279 0.4078 0.3238; neighbours 1 N at 1.84 Å, 5 O at 1.94–2.30 Å
Nb ×1 at 0.7446 0.0269 0.8800; neighbours 4 O at 1.93–2.09 Å, 2 N at 2.01–2.11 Å
Nb ×1 at 0.2203 0.0727 0.6644; neighbours 3 N at 1.84–2.03 Å, 3 O at 2.05–2.37 Å
N ×1 at 0.5346 0.9738 0.4630; neighbours 1 N at 1.34 Å, 1 Nb at 1.88 Å, 3 La at 2.55–3.40 Å
N ×1 at 0.4363 0.9879 0.2273; neighbours 2 Nb at 1.87–2.16 Å, 3 La at 2.62–3.03 Å
N ×1 at 0.4613 0.0197 0.9911; neighbours 2 Nb at 2.07–2.11 Å, 4 La at 2.58–3.08 Å
N ×1 at 0.4544 0.0505 0.5439; neighbours 1 N at 1.34 Å, 1 Nb at 2.03 Å, 3 La at 2.48–2.84 Å
N ×1 at 0.1570 0.2408 0.0942; neighbours 2 Nb at 1.91–2.10 Å, 3 La at 2.55–3.19 Å
N ×1 at 0.7875 0.1864 0.3074; neighbours 2 Nb at 1.84–2.14 Å, 2 La at 2.57–2.58 Å
N ×1 at 0.0612 0.0346 0.8041; neighbours 2 Nb at 1.97–2.01 Å, 2 La at 2.47 Å
N ×1 at 0.9631 0.0898 0.5809; neighbours 1 Nb at 1.84 Å, 3 La at 2.48–2.58 Å
O ×1 at 0.3005 0.8066 0.7040; neighbours 2 Nb at 2.00–2.18 Å, 2 La at 2.51–2.55 Å
O ×1 at 0.6972 0.7772 0.8602; neighbours 2 Nb at 2.04–2.07 Å, 4 La at 2.66–3.36 Å
O ×1 at 0.9986 0.8755 0.4113; neighbours 1 Nb at 1.96 Å, 3 La at 2.32–3.21 Å
O ×1 at 0.9462 0.9436 0.0040; neighbours 2 Nb at 2.04–2.27 Å, 4 La at 2.51–3.29 Å
O ×1 at 0.9161 0.9340 0.2019; neighbours 2 Nb at 2.05–2.12 Å, 2 La at 2.37–2.61 Å
O ×1 at 0.9789 0.6049 0.5953; neighbours 1 Nb at 1.85 Å, 3 La at 2.45–2.83 Å
O ×1 at 0.0735 0.5423 0.8129; neighbours 2 Nb at 2.00–2.06 Å, 2 La at 2.52–2.55 Å
O ×1 at 0.2828 0.7310 0.0997; neighbours 2 Nb at 2.08–2.11 Å, 3 La at 2.46–3.26 Å
O ×1 at 0.6237 0.6855 0.3190; neighbours 2 Nb at 2.04–2.30 Å, 2 La at 2.44–2.54 Å
O ×1 at 0.4736 0.6151 0.5601; neighbours 1 Nb at 1.92 Å, 3 La at 2.51–2.56 Å
O ×1 at 0.4493 0.4919 0.9800; neighbours 2 Nb at 2.03–2.07 Å, 4 La at 2.62–3.22 Å
O ×1 at 0.5658 0.4997 0.7621; neighbours 2 Nb at 1.94–2.23 Å, 3 La at 2.75–3.09 Å
O ×1 at 0.0022 0.5180 0.2298; neighbours 2 Nb at 2.01–2.07 Å, 2 La at 2.67–2.86 Å
O ×1 at 0.9401 0.5516 0.0122; neighbours 2 Nb at 2.05–2.11 Å, 3 La at 2.47–3.19 Å
O ×1 at 0.9489 0.4094 0.4358; neighbours 1 Nb at 1.95 Å, 3 La at 2.43–2.55 Å
O ×1 at 0.2535 0.3258 0.6709; neighbours 2 Nb at 1.98–2.05 Å, 3 La at 2.67–3.35 Å
O ×1 at 0.8023 0.2709 0.9131; neighbours 2 Nb at 2.04–2.09 Å, 3 La at 2.55–3.19 Å
O ×1 at 0.5193 0.4376 0.1918; neighbours 2 Nb at 2.05–2.10 Å, 2 La at 2.51–2.63 Å
O ×1 at 0.4618 0.3764 0.4225; neighbours 1 Nb at 1.94 Å, 3 La at 2.47–2.61 Å
O ×1 at 0.5645 0.1008 0.7588; neighbours 2 Nb at 1.93–2.37 Å, 3 La at 2.75–2.93 Å
Volume 145.7 Å³ per formula unit, formation energy -680 kcal/mol

Na2FeCAsO7
Space group P2_1/m (No. 11), 24 atoms in the conventional cell
Cell: a = 5.245 Å, b = 6.678 Å, c = 8.938 Å, β = 91.18 °
Na ×4 at 0.7720 0.5016 0.7140; neighbours 6 O at 2.24–2.87 Å
Fe ×2 at 0.2133 0.7500 0.8513; neighbours 6 O at 1.97–2.10 Å
As ×2 at 0.2853 0.2500 0.9252; neighbours 4 O at 1.67–1.70 Å
C ×2 at 0.2843 0.7500 0.5777; neighbours 3 O at 1.24–1.31 Å
O ×2 at 0.6708 0.2500 0.5584; neighbours 1 C at 1.24 Å, 2 Na at 2.24 Å
O ×2 at 0.0574 0.7500 0.6325; neighbours 1 C at 1.30 Å, 1 Fe at 2.10 Å, 2 Na at 2.36 Å
O ×2 at 0.4656 0.7500 0.6810; neighbours 1 C at 1.31 Å, 1 Fe at 2.04 Å, 2 Na at 2.32 Å
O ×2 at 0.8493 0.7500 0.9057; neighbours 1 As at 1.68 Å, 1 Fe at 1.98 Å, 2 Na at 2.41 Å
O ×2 at 0.6066 0.2500 0.9535; neighbours 1 As at 1.70 Å, 1 Fe at 1.97 Å, 2 Na at 2.87 Å
O ×4 at 0.1973 0.0478 0.8275; neighbours 1 As at 1.67 Å, 1 Fe at 2.00 Å, 1 Na at 2.45 Å
Volume 156.5 Å³ per formula unit, formation energy -499 kcal/mol

Tl2Sr3O6
Space group Pbam (No. 55), 44 atoms in the conventional cell
Cell: a = 11.818 Å, b = 16.820 Å, c = 3.462 Å
Sr ×4 at 0.5944 0.8521 0.5000; neighbours 8 O at 2.54–3.36 Å
Sr ×4 at 0.8666 0.9572 0.5000; neighbours 6 O at 2.45–2.55 Å
Sr ×4 at 0.8249 0.7259 0.5000; neighbours 6 O at 2.46–2.56 Å
Tl ×4 at 0.9079 0.1459 0.0000; neighbours 6 O at 2.20–2.68 Å
Tl ×4 at 0.8679 0.5414 0.0000; neighbours 6 O at 2.05–2.68 Å
O ×4 at 0.6843 0.7595 0.0000; neighbours 1 Tl at 2.20 Å, 4 Sr at 2.46–2.56 Å
O ×4 at 0.9763 0.8294 0.5000; neighbours 2 Tl at 2.24 Å, 3 Sr at 2.50–3.36 Å
O ×4 at 0.7130 0.5952 0.5000; neighbours 4 Tl at 2.40–2.68 Å, 2 Sr at 2.51–2.56 Å
O ×2 at 0.0000 0.5000 0.5000; neighbours 4 Tl at 2.43 Å, 2 Sr at 2.73 Å
O ×4 at 0.7121 0.9334 0.0000; neighbours 1 Tl at 2.05 Å, 4 Sr at 2.55–2.61 Å
O ×2 at 0.5000 0.5000 0.0000; neighbours 4 Sr at 2.45 Å, 2 Tl at 2.68 Å
O ×4 at 0.5631 0.1531 0.0000; neighbours 1 Tl at 2.05 Å, 4 Sr at 2.50–2.54 Å
Volume 172.0 Å³ per formula unit, formation energy -536 kcal/mol

LiAlGe
Space group F-43m (No. 216), 12 atoms in the conventional cell
Cell: a = 5.825 Å
Li ×4 at 0.0000 0.5000 0.0000; neighbours 4 Al at 2.52 Å, 4 Ge at 2.52 Å
Al ×4 at 0.2500 0.2500 0.2500; neighbours 4 Li at 2.52 Å, 6 Ge at 2.91 Å
Ge ×4 at 0.7500 0.7500 0.7500; neighbours 4 Li at 2.52 Å, 6 Al at 2.91 Å
Volume 49.4 Å³ per formula unit, formation energy 5 kcal/mol

Na2MgH10S2O13
Space group P2_1/c (No. 14), 112 atoms in the conventional cell
Cell: a = 5.731 Å, b = 23.775 Å, c = 8.024 Å, β = 95.60 °
Na ×4 at 0.2129 0.4506 0.0563; neighbours 6 O at 2.31–2.54 Å
Na ×4 at 0.1718 0.5540 0.3459; neighbours 7 O at 2.38–2.67 Å
Mg ×4 at 0.5336 0.3591 0.3178; neighbours 6 O at 2.02–2.10 Å
H ×4 at 0.0752 0.3731 0.3037; neighbours 1 O at 0.97 Å
H ×4 at 0.2001 0.4246 0.3961; neighbours 1 O at 0.98 Å
H ×4 at 0.4501 0.3492 0.9878; neighbours 1 O at 0.97 Å
H ×4 at 0.6846 0.3823 0.0160; neighbours 1 O at 0.98 Å
H ×4 at 0.9211 0.3225 0.4715; neighbours 1 O at 0.98 Å
H ×4 at 0.8402 0.2774 0.3342; neighbours 1 O at 0.98 Å
H ×4 at 0.5888 0.3219 0.6502; neighbours 1 O at 0.97 Å
H ×4 at 0.3446 0.3510 0.6094; neighbours 1 O at 0.98 Å
H ×4 at 0.3176 0.2544 0.3000; neighbours 1 O at 0.97 Å
H ×4 at 0.2857 0.2848 0.1254; neighbours 1 O at 0.97 Å
S ×4 at 0.2927 0.5085 0.6999; neighbours 4 O at 1.47–1.49 Å
S ×4 at 0.0018 0.3326 0.8257; neighbours 4 O at 1.47 Å
O ×4 at 0.9513 0.3826 0.9239; neighbours 1 S at 1.47 Å, 2 Na at 2.38–2.67 Å
O ×4 at 0.0492 0.3512 0.6562; neighbours 1 S at 1.48 Å, 1 Na at 2.58 Å
O ×4 at 0.8006 0.2940 0.8121; neighbours 1 S at 1.47 Å
O ×4 at 0.2122 0.3033 0.9057; neighbours 1 S at 1.48 Å
O ×4 at 0.1151 0.5045 0.8207; neighbours 1 S at 1.48 Å, 3 Na at 2.31–2.45 Å
O ×4 at 0.2232 0.4720 0.5564; neighbours 1 S at 1.47 Å, 2 Na at 2.54–2.58 Å
O ×4 at 0.2971 0.5673 0.6356; neighbours 1 S at 1.49 Å, 1 Mg at 2.02 Å, 1 Na at 2.39 Å
O ×4 at 0.5239 0.4929 0.7809; neighbours 1 S at 1.47 Å, 2 Na at 2.32–2.38 Å
O ×4 at 0.2119 0.3972 0.3066; neighbours 2 H at 0.97 Å, 1 Mg at 2.05 Å, 1 Na at 2.38 Å
O ×4 at 0.5340 0.3766 0.0613; neighbours 2 H at 0.97 Å, 1 Mg at 2.10 Å, 1 Na at 2.54 Å
O ×4 at 0.8500 0.3180 0.3562; neighbours 2 H at 0.98 Å, 1 Mg at 2.06 Å
O ×4 at 0.4993 0.3464 0.5703; neighbours 2 H at 0.97 Å, 1 Mg at 2.08 Å
O ×4 at 0.3712 0.2858 0.2358; neighbours 2 H at 0.97 Å, 1 Mg at 2.05 Å
Volume 272.0 Å³ per formula unit, formation energy -1045 kcal/mol

CaNd4Rh4O12
Space group Pm (No. 6), 21 atoms in the conventional cell
Cell: a = 6.196 Å, b = 7.430 Å, c = 6.277 Å, β = 107.76 °
Ca ×1 at 0.8451 0.0000 0.0850; neighbours 6 O at 2.10–2.74 Å
Nd ×1 at 0.5628 0.0000 0.5056; neighbours 8 O at 2.33–2.57 Å
Nd ×1 at 0.9557 0.5000 0.9567; neighbours 6 O at 2.30–2.50 Å
Nd ×1 at 0.1555 0.0000 0.8252; neighbours 6 O at 2.26–2.46 Å
Nd ×1 at 0.3898 0.5000 0.4839; neighbours 8 O at 2.44–2.53 Å
Rh ×2 at 0.9794 0.2629 0.5053; neighbours 6 O at 1.94–2.18 Å
Rh ×2 at 0.5016 0.2725 0.0215; neighbours 4 O at 1.94–2.16 Å
O ×2 at 0.1045 0.2987 0.2433; neighbours 1 Rh at 2.04 Å, 2 Nd at 2.30–2.45 Å, 1 Ca at 2.74 Å
O ×2 at 0.3373 0.2097 0.6738; neighbours 2 Rh at 2.16–2.18 Å, 3 Nd at 2.29–2.53 Å
O ×2 at 0.6426 0.6965 0.3493; neighbours 2 Rh at 1.99–2.04 Å, 2 Nd at 2.47–2.57 Å
O ×2 at 0.8534 0.8006 0.7744; neighbours 1 Rh at 2.12 Å, 3 Nd at 2.33–2.54 Å, 1 Ca at 2.46 Å
O ×1 at 0.0684 0.5000 0.6313; neighbours 2 Rh at 1.94 Å, 2 Nd at 2.35–2.44 Å
O ×1 at 0.4780 0.0000 0.1156; neighbours 2 Rh at 2.13 Å, 2 Nd at 2.26–2.34 Å, 1 Ca at 2.34 Å
O ×1 at 0.5671 0.5000 0.9024; neighbours 2 Rh at 1.94 Å, 2 Nd at 2.33–2.52 Å
O ×1 at 0.9104 0.0000 0.4342; neighbours 2 Rh at 2.02 Å, 1 Ca at 2.10 Å, 2 Nd at 2.33–2.46 Å
Volume 275.2 Å³ per formula unit, formation energy -1076 kcal/mol